Median bond lengths in relaxed crystals (calculated, machine-learned potential)

| bond | neighbours | average length, median (Å) | average length, middle 80% (Å) | crystals | example |
| --- | --- | --- | --- | --- | --- |
| Lu(III)–F | 7 | 2.19 | 2.18–2.29 | 4 | RbLu3F10 |
| Lu(III)–F | 8 | 2.22 | 2.21–2.26 | 14 | LuF3 |


| bond | neighbours | average length, median (Å) | average length, middle 80% (Å) | crystals | example |
| --- | --- | --- | --- | --- | --- |
| Mo(III)–F | 6 | 2.04 | 2.03–2.05 | 31 | MoF3 |


bond	neighbours	average length, median (Å)	average length, middle 80% (Å)	crystals	example
W(III)–F	6	2.05	2.05–2.06	10	BaMgWF7


| bond | neighbours | average length, median (Å) | average length, middle 80% (Å) | crystals | example |
| --- | --- | --- | --- | --- | --- |
| Cd(II)–F | 6 | 2.21 | 2.18–2.25 | 8 | KCdF3 |
| Cd(II)–F | 7 | 2.26 | 2.26–2.29 | 4 | RbCdZrF7 |